# Crystal structure (computed, from a machine-learned potential, ±0.7 kcal/mol per atom)

### Ca2GaBiO6
Space group Fm-3m (No. 225), 40 atoms in the conventional cell
Cell: a = 7.906 Å
Ca ×8 at 0.2500 0.2500 0.2500; neighbours 12 O at 2.80 Å
Ga ×4 at 0.0000 0.0000 0.5000; neighbours 6 O at 1.93 Å
Bi ×4 at 0.5000 0.5000 0.0000; neighbours 6 O at 2.02 Å
O ×24 at 0.7557 0.0000 0.5000; neighbours 1 Ga at 1.93 Å, 1 Bi at 2.02 Å, 4 Ca at 2.80 Å
Volume 123.6 Å³ per formula unit, formation energy -488 kcal/mol
Same arrangement of atoms: Cs2LiPrBr6, Ba2LuMoO6, MgLu2GeO6, K2AgCeF6